Crystal structure (computed, ±3 kJ/mol per atom)

### Ca7MgCo8O20
Space group P1 (No. 1), 144 atoms in the conventional cell
Cell: a = 10.457 Å, b = 10.897 Å, c = 16.596 Å, α = 70.94 °, β = 71.80 °, γ = 89.56 °
Ca: neighbours 8 to 9 O at 2.26–3.14 Å
Mg: neighbours 5 to 6 O at 2.02–2.57 Å
Co: neighbours 4 to 6 O at 1.77–2.21 Å
O: neighbours 2 Co at 1.77–2.21 Å, 1 to 4 Ca at 2.26–3.14 Å, 0 to 2 Mg at 2.02–2.57 Å
Volume 422.1 Å³ per formula unit, formation energy -7298 kJ/mol